# Relaxed crystal structures (computed, from a machine-learned potential, ±5 kJ/mol per atom)

### MgCrVP2O8F2
Space group P-1 (No. 2), 15 atoms in the conventional cell
Cell: a = 5.058 Å, b = 5.361 Å, c = 7.239 Å, α = 110.92 °, β = 108.82 °, γ = 91.78 °
Mg ×1 at 0.5000 0.0000 0.5000; neighbours 4 O at 2.02 Å, 2 F at 2.04 Å
V ×1 at 0.0000 0.0000 0.0000; neighbours 4 O at 1.95 Å, 2 F at 2.04 Å
Cr ×1 at 0.5000 0.5000 0.5000; neighbours 2 F at 1.95 Å, 4 O at 1.95 Å
P ×2 at 0.8820 0.6036 0.2447; neighbours 4 O at 1.51–1.56 Å
O ×2 at 0.8461 0.7696 0.1110; neighbours 1 P at 1.51 Å, 1 V at 1.96 Å
O ×2 at 0.1899 0.6893 0.4113; neighbours 1 P at 1.56 Å, 1 Cr at 1.95 Å, 1 Mg at 2.02 Å
O ×2 at 0.6773 0.6805 0.3681; neighbours 1 P at 1.55 Å, 1 Cr at 1.95 Å, 1 Mg at 2.03 Å
O ×2 at 0.1783 0.6992 0.8751; neighbours 1 P at 1.51 Å, 1 V at 1.95 Å
F ×2 at 0.6465 0.8535 0.7313; neighbours 1 Cr at 1.95 Å, 1 Mg at 2.04 Å, 1 V at 2.04 Å
Volume 171.2 Å³ per formula unit, formation energy -4000 kJ/mol

---

### Mo2WTe2Se2S2
Space group P3m1 (No. 156), 9 atoms in the conventional cell
Cell: a = 3.302 Å, c = 28.480 Å
Te ×1 at 0.0000 0.0000 0.5088; neighbours 3 Mo at 2.68 Å, 6 Te at 3.30 Å
Te ×1 at 0.0000 0.0000 0.6411; neighbours 3 Mo at 2.68 Å, 6 Te at 3.30 Å
Mo ×1 at 0.6667 0.3333 0.1235; neighbours 6 Se at 2.52 Å
Mo ×1 at 0.6667 0.3333 0.5750; neighbours 6 Te at 2.68 Å, 6 Mo at 3.30 Å
W ×1 at 0.0000 0.0000 0.3425; neighbours 6 S at 2.44 Å
Se ×1 at 0.0000 0.0000 0.0654; neighbours 3 Mo at 2.52 Å
Se ×1 at 0.0000 0.0000 0.1816; neighbours 3 Mo at 2.53 Å
S ×1 at 0.6667 0.3333 0.3959; neighbours 3 W at 2.44 Å
S ×1 at 0.6667 0.3333 0.2891; neighbours 3 W at 2.44 Å
Volume 268.9 Å³ per formula unit, formation energy -503 kJ/mol

---

### KNaSb
Space group F-43m (No. 216), 12 atoms in the conventional cell
Cell: a = 7.488 Å
K ×4 at 0.2500 0.7500 0.2500; neighbours 4 Na at 3.24 Å, 6 Sb at 3.74 Å
Na ×4 at 0.5000 0.5000 0.5000; neighbours 4 Sb at 3.24 Å, 4 K at 3.24 Å
Sb ×4 at 0.2500 0.7500 0.7500; neighbours 4 Na at 3.24 Å, 6 K at 3.74 Å
Volume 105.0 Å³ per formula unit, formation energy -54 kJ/mol

---

### K3MgSbS4
Space group I-4 (No. 82), 18 atoms in the conventional cell
Cell: a = 7.211 Å, c = 10.342 Å
K ×4 at 0.0000 0.5000 0.5954; neighbours 4 S at 3.04–3.12 Å
K ×2 at 0.5000 0.5000 0.5000; neighbours 4 S at 3.17 Å
Mg ×2 at 0.5000 0.0000 0.7500; neighbours 4 S at 2.46 Å
Sb ×2 at 0.0000 0.0000 0.5000; neighbours 4 S at 2.65 Å
S ×8 at 0.6756 0.2340 0.8728; neighbours 1 Mg at 2.46 Å, 1 Sb at 2.65 Å, 3 K at 3.04–3.17 Å
Volume 268.9 Å³ per formula unit, formation energy -878 kJ/mol